Relaxed crystal structures (calculated, from a machine-learned potential, ±3 kJ/mol per atom)

### K2SnSi3O9
Space group P6_3/m (No. 176), 30 atoms in the conventional cell
Cell: a = 6.826 Å, c = 10.004 Å
K ×4 at 0.6667 0.3333 0.5554; neighbours 12 O at 2.75–3.41 Å
Si ×6 at 0.7438 0.1251 0.2500; neighbours 4 O at 1.60–1.65 Å
Sn ×2 at 0.0000 0.0000 0.5000; neighbours 6 O at 2.03 Å
O ×12 at 0.2386 0.9860 0.8866; neighbours 1 Si at 1.60 Å, 1 Sn at 2.03 Å, 2 K at 2.75–3.07 Å
O ×6 at 0.0853 0.6006 0.7500; neighbours 2 Si at 1.64 Å, 4 K at 3.17–3.41 Å
Volume 201.8 Å³ per formula unit, formation energy -4079 kJ/mol

### K2SnSi3O9
Space group R3 (No. 146), 90 atoms in the conventional cell
Cell: a = 10.112 Å, c = 14.688 Å
K ×9 at 0.2205 0.9934 0.0026; neighbours 8 O at 2.70–3.39 Å
K ×3 at 0.3333 0.6667 0.1676; neighbours 9 O at 2.81–3.28 Å
Si ×9 at 0.6507 0.8739 0.3289; neighbours 4 O at 1.60–1.64 Å
Si ×9 at 0.9434 0.6765 0.1632; neighbours 4 O at 1.60–1.64 Å
Sn ×3 at 0.3333 0.6667 0.9221; neighbours 6 O at 2.03 Å
Sn ×3 at 0.3333 0.6667 0.4420; neighbours 6 O at 2.04 Å
O ×9 at 0.1565 0.6299 0.5246; neighbours 1 Si at 1.61 Å, 1 Sn at 2.04 Å, 2 K at 2.70–3.18 Å
O ×9 at 0.2898 0.8044 0.3603; neighbours 1 Si at 1.60 Å, 1 Sn at 2.05 Å, 2 K at 2.73–3.28 Å
O ×9 at 0.5232 0.7604 0.8425; neighbours 1 Si at 1.60 Å, 1 Sn at 2.03 Å, 2 K at 2.81–3.39 Å
O ×9 at 0.4037 0.8530 0.0046; neighbours 1 Si at 1.60 Å, 1 Sn at 2.04 Å, 2 K at 2.84–2.91 Å
O ×9 at 0.0945 0.7135 0.2238; neighbours 2 Si at 1.64 Å, 1 K at 2.81 Å
O ×9 at 0.3207 0.3082 0.0558; neighbours 2 Si at 1.64 Å, 2 K at 2.92–2.96 Å
Volume 216.8 Å³ per formula unit, formation energy -4082 kJ/mol

### K8Zr3SnSi12O40
Space group P1 (No. 1), 64 atoms in the conventional cell
Cell: a = 7.114 Å, b = 9.972 Å, c = 13.212 Å, α = 89.78 °, β = 89.92 °, γ = 89.95 °
K: neighbours 9 to 10 O at 2.73–3.45 Å
Zr: neighbours 6 O at 2.03–2.12 Å
Si: neighbours 4 O at 1.59–1.65 Å
Sn: neighbours 6 O at 2.00–2.07 Å
O: neighbours 1 to 3 K at 2.73–3.45 Å, 0 to 2 Si at 1.59–1.65 Å, 0 to 1 Sn at 2.00–2.07 Å, 0 to 1 Zr at 2.03–2.12 Å
Volume 937.3 Å³ per formula unit, formation energy -16810 kJ/mol

KTaSi2O7
Space group P42_12 (No. 90), 44 atoms in the conventional cell
Cell: a = 8.752 Å, c = 7.985 Å
K ×4 at 0.6784 0.6784 0.0000; neighbours 12 O at 2.84–3.22 Å
Ta ×2 at 0.0000 0.5000 0.7744; neighbours 6 O at 1.81–2.19 Å
Ta ×2 at 0.5000 0.0000 0.7282; neighbours 6 O at 1.82–2.16 Å
Si ×8 at 0.3765 0.6226 0.3010; neighbours 4 O at 1.59–1.64 Å
O ×8 at 0.2119 0.5779 0.7674; neighbours 1 Si at 1.60 Å, 1 Ta at 1.98 Å, 2 K at 2.84–3.07 Å
O ×8 at 0.7111 0.9247 0.7671; neighbours 1 Si at 1.60 Å, 1 Ta at 1.99 Å, 2 K at 2.86–3.05 Å
O ×4 at 0.3843 0.6157 0.5000; neighbours 2 Si at 1.59 Å
O ×2 at 0.0000 0.5000 0.0015; neighbours 2 Ta at 1.81–2.16 Å, 4 K at 3.22 Å
O ×4 at 0.5000 0.5000 0.7750; neighbours 2 Si at 1.64 Å, 2 K at 2.85 Å
O ×2 at 0.0000 0.5000 0.5001; neighbours 2 Ta at 1.82–2.19 Å
Volume 152.9 Å³ per formula unit, formation energy -3283 kJ/mol

---

K3Ta3Si2O13
Space group P31m (No. 157), 42 atoms in the conventional cell
Cell: a = 9.052 Å, c = 7.810 Å
K ×3 at 0.4026 0.4026 0.4978; neighbours 13 O at 2.88–3.35 Å
K ×3 at 0.6042 0.0000 0.9973; neighbours 15 O at 2.65–3.30 Å
Ta ×3 at 0.2379 0.0000 0.2392; neighbours 6 O at 1.88–2.05 Å
Ta ×3 at 0.0000 0.2362 0.7388; neighbours 6 O at 1.86–2.08 Å
Si ×2 at 0.6667 0.3333 0.2131; neighbours 4 O at 1.60–1.64 Å
Si ×2 at 0.6667 0.3333 0.7933; neighbours 4 O at 1.61–1.64 Å
O ×3 at 0.0000 0.2268 0.5009; neighbours 2 Ta at 1.86–2.05 Å, 3 K at 3.16–3.35 Å
O ×6 at 0.5133 0.6929 0.2762; neighbours 1 Si at 1.60 Å, 1 Ta at 2.03 Å, 4 K at 2.88–3.30 Å
O ×6 at 0.4863 0.1787 0.7309; neighbours 1 Si at 1.61 Å, 1 Ta at 2.02 Å, 4 K at 2.93–3.24 Å
O ×3 at 0.8212 0.0000 0.7695; neighbours 2 Ta at 1.95 Å, 2 K at 2.65–2.93 Å
O ×2 at 0.3333 0.6667 0.0033; neighbours 2 Si at 1.64 Å, 3 K at 2.78 Å
O ×3 at 0.2723 0.0000 0.0019; neighbours 2 Ta at 1.88–2.08 Å, 3 K at 3.00–3.18 Å
O ×3 at 0.8211 0.0000 0.2340; neighbours 2 Ta at 1.94 Å, 2 K at 2.70–2.89 Å
Volume 277.1 Å³ per formula unit, formation energy -6118 kJ/mol

---

K2TiSi3O10
Space group P2_12_12_1 (No. 19), 64 atoms in the conventional cell
Cell: a = 7.068 Å, b = 9.656 Å, c = 12.849 Å
K ×4 at 0.8549 0.2995 0.1394; neighbours 10 O at 2.70–3.19 Å
K ×4 at 0.2817 0.0484 0.5835; neighbours 9 O at 2.73–3.37 Å
Ti ×4 at 0.7401 0.0396 0.7077; neighbours 6 O at 1.89–1.99 Å
Si ×4 at 0.9982 0.3157 0.6700; neighbours 4 O at 1.60–1.64 Å
Si ×4 at 0.2686 0.4732 0.5483; neighbours 4 O at 1.59–1.65 Å
Si ×4 at 0.4152 0.8571 0.8370; neighbours 4 O at 1.60–1.64 Å
O ×4 at 0.7557 0.0807 0.8560; neighbours 1 Si at 1.62 Å, 1 Ti at 1.95 Å, 1 K at 3.06 Å
O ×4 at 0.9519 0.1536 0.6793; neighbours 1 Si at 1.60 Å, 1 Ti at 1.89 Å, 1 K at 2.82 Å
O ×4 at 0.7193 0.9662 0.5638; neighbours 1 Si at 1.59 Å, 1 Ti at 1.99 Å, 2 K at 2.79–3.20 Å
O ×4 at 0.5046 0.9344 0.7380; neighbours 1 Si at 1.60 Å, 1 Ti at 1.99 Å, 3 K at 2.76–3.19 Å
O ×4 at 0.8952 0.8748 0.7291; neighbours 1 Si at 1.60 Å, 1 Ti at 1.95 Å, 1 K at 2.70 Å
O ×4 at 0.5685 0.1927 0.6762; neighbours 1 Si at 1.60 Å, 1 Ti at 1.95 Å, 2 K at 2.73–2.81 Å
O ×4 at 0.8055 0.4045 0.6472; neighbours 2 Si at 1.64 Å, 2 K at 3.00–3.08 Å
O ×4 at 0.4883 0.4175 0.5560; neighbours 2 Si at 1.64 Å, 2 K at 2.76–3.14 Å
O ×4 at 0.1360 0.3364 0.5696; neighbours 2 Si at 1.63 Å, 2 K at 2.97–3.37 Å
O ×4 at 0.0194 0.7799 0.5739; neighbours 3 K at 2.88–3.19 Å
Volume 219.2 Å³ per formula unit, formation energy -4170 kJ/mol

---

K2TiSi6O15
Space group P2_1 (No. 4), 48 atoms in the conventional cell
Cell: a = 6.882 Å, b = 12.768 Å, c = 7.621 Å, β = 106.35 °
K ×2 at 0.3011 0.1078 0.3525; neighbours 9 O at 2.73–3.32 Å
K ×2 at 0.3145 0.4076 0.0770; neighbours 9 O at 2.65–3.39 Å
Ti ×2 at 0.7443 0.2489 0.2517; neighbours 6 O at 1.90–1.98 Å
Si ×2 at 0.8055 0.0070 0.4312; neighbours 4 O at 1.58–1.63 Å
Si ×2 at 0.9529 0.1667 0.9450; neighbours 4 O at 1.59–1.63 Å
Si ×2 at 0.8270 0.5092 0.2075; neighbours 4 O at 1.58–1.64 Å
Si ×2 at 0.0430 0.8345 0.3338; neighbours 4 O at 1.59–1.64 Å
Si ×2 at 0.5117 0.3422 0.5421; neighbours 4 O at 1.59–1.64 Å
Si ×2 at 0.4915 0.6782 0.1702; neighbours 4 O at 1.58–1.63 Å
O ×2 at 0.9589 0.7604 0.1552; neighbours 2 Si at 1.62 Å, 1 K at 2.89 Å
O ×2 at 0.2988 0.6081 0.6727; neighbours 1 Si at 1.58 Å, 1 Ti at 1.94 Å, 1 K at 2.81 Å
O ×2 at 0.9411 0.2774 0.4776; neighbours 1 Si at 1.59 Å, 1 Ti at 1.90 Å
O ×2 at 0.4745 0.7271 0.9758; neighbours 1 Si at 1.58 Å, 1 Ti at 1.97 Å, 1 K at 2.81 Å
O ×2 at 0.9986 0.5302 0.3987; neighbours 2 Si at 1.61 Å, 1 K at 3.32 Å
O ×2 at 0.5230 0.2922 0.3546; neighbours 1 Si at 1.59 Å, 1 Ti at 1.98 Å, 2 K at 2.65–2.80 Å
O ×2 at 0.0470 0.6987 0.8537; neighbours 1 Si at 1.59 Å, 1 Ti at 1.94 Å, 1 K at 2.73 Å
O ×2 at 0.1151 0.4322 0.7087; neighbours 2 Si at 1.63 Å, 1 K at 2.77 Å
O ×2 at 0.0930 0.0627 0.9545; neighbours 2 Si at 1.63 Å, 2 K at 3.02–3.39 Å
O ×2 at 0.7287 0.1364 0.8176; neighbours 2 Si at 1.62 Å, 1 K at 3.07 Å
O ×2 at 0.6288 0.5736 0.2218; neighbours 2 Si at 1.62 Å, 2 K at 3.01–3.17 Å
O ×2 at 0.4224 0.2595 0.6615; neighbours 2 Si at 1.62 Å, 1 K at 2.98 Å
O ×2 at 0.7680 0.3905 0.1662; neighbours 1 Si at 1.58 Å, 1 Ti at 1.94 Å, 1 K at 3.01 Å
O ×2 at 0.7348 0.3821 0.6639; neighbours 2 Si at 1.64 Å, 1 K at 2.89 Å
O ×2 at 0.6369 0.9431 0.5021; neighbours 2 Si at 1.62 Å, 2 K at 3.09–3.16 Å
Volume 321.3 Å³ per formula unit, formation energy -7201 kJ/mol

---

K2TiSi3O9
Space group P6_3/m (No. 176), 30 atoms in the conventional cell
Cell: a = 6.733 Å, c = 9.915 Å
K ×4 at 0.6667 0.3333 0.5552; neighbours 12 O at 2.76–3.39 Å
Ti ×2 at 0.0000 0.0000 0.5000; neighbours 6 O at 1.94 Å
Si ×6 at 0.7493 0.1253 0.2500; neighbours 4 O at 1.60–1.65 Å
O ×12 at 0.2283 0.9846 0.8878; neighbours 1 Si at 1.60 Å, 1 Ti at 1.94 Å, 2 K at 2.76–3.06 Å
O ×6 at 0.0809 0.5960 0.7500; neighbours 2 Si at 1.64 Å, 4 K at 3.12–3.39 Å
Volume 194.7 Å³ per formula unit, formation energy -4433 kJ/mol

---

K2TiSi3O9
Space group R3 (No. 146), 90 atoms in the conventional cell
Cell: a = 9.981 Å, c = 14.681 Å
K ×9 at 0.4424 0.1028 0.3296; neighbours 8 O at 2.71–3.30 Å
K ×3 at 0.3333 0.6667 0.1650; neighbours 9 O at 2.76–3.32 Å
Ti ×3 at 0.3333 0.6667 0.8873; neighbours 6 O at 1.94–1.97 Å
Ti ×3 at 0.3333 0.6667 0.4061; neighbours 6 O at 1.94–1.96 Å
Si ×9 at 0.3446 0.2758 0.1669; neighbours 4 O at 1.60–1.64 Å
Si ×9 at 0.5457 0.9828 0.0011; neighbours 4 O at 1.60–1.65 Å
O ×9 at 0.2907 0.4912 0.8112; neighbours 1 Si at 1.61 Å, 1 Ti at 1.94 Å, 2 K at 2.71–3.24 Å
O ×9 at 0.0540 0.6291 0.1059; neighbours 2 Si at 1.64 Å, 1 K at 2.76 Å
O ×9 at 0.6767 0.0323 0.2745; neighbours 2 Si at 1.64 Å, 2 K at 2.86–2.87 Å
O ×9 at 0.5170 0.7431 0.3285; neighbours 1 Si at 1.60 Å, 1 Ti at 1.96 Å, 2 K at 2.85–2.88 Å
O ×9 at 0.4258 0.8516 0.4816; neighbours 1 Si at 1.60 Å, 1 Ti at 1.94 Å, 2 K at 2.93–3.30 Å
O ×9 at 0.1547 0.5374 0.9666; neighbours 1 Si at 1.60 Å, 1 Ti at 1.97 Å, 2 K at 2.74–3.32 Å
Volume 211.1 Å³ per formula unit, formation energy -4423 kJ/mol